Mixtures of solids and their lowest-energy products at 0 K (computed, machine-learned potential)

Co2S3 + 3 Sr -> 2 Co + 3 SrS   −284 ± 6 kcal/mol
SnSe + Cr2Se3: no products of lower energy found
Li3N + TmN: no products of lower energy found
AuCl3 + Ac -> Au + AcCl3   −236 ± 2 kcal/mol
TbI3 + GaI3: no products of lower energy found
6 HCl + 2 Y -> 3 H2 + 2 YCl3   −315 ± 17 kcal/mol
PbSe + Gd2Se3: no products of lower energy found
TaI5 + NaI: no products of lower energy found
2 Tl2O + Pu -> 4 Tl + PuO2   −172 ± 3 kcal/mol
MgI2 + Fe: no products of lower energy found